Crystal structure (computed, machine-learned potential, ±0.03 eV/atom)

### CuLaW2O8
Space group P-1 (No. 2), 24 atoms in the conventional cell
Cell: a = 7.248 Å, b = 7.427 Å, c = 7.564 Å, α = 115.11 °, β = 116.03 °, γ = 90.35 °
La ×2 at 0.1775 0.2787 0.4471
Cu ×2 at 0.7670 0.2849 0.0072
W ×2 at 0.7280 0.6985 0.9711
W ×2 at 0.3518 0.8936 0.7059
O ×2 at 0.5418 0.4671 0.7419
O ×2 at 0.0544 0.3117 0.0866
O ×2 at 0.1943 0.3611 0.8065
O ×2 at 0.8221 0.3570 0.4457
O ×2 at 0.6090 0.8269 0.7438
O ×2 at 0.4835 0.8286 0.0118
O ×2 at 0.1477 0.9941 0.8034
O ×2 at 0.2915 0.9803 0.5098
Volume 161.0 Å³ per formula unit, formation energy -2.440 eV/atom

Crystal structures (±0.03 eV per atom)

LaWO2
Space group I-4m2 (No. 119), 32 atoms in the conventional cell
Cell: a = 6.197 Å, c = 12.311 Å
La ×8 at 0.0000 0.2512 0.1231; neighbours 6 O at 2.47–2.52 Å
W ×8 at 0.5000 0.7168 0.0837; neighbours 4 O at 2.15 Å, 3 W at 2.69–2.80 Å
O ×8 at 0.6986 0.5000 0.1777; neighbours 2 W at 2.16 Å, 3 La at 2.47–2.51 Å
O ×8 at 0.5000 0.1999 0.4197; neighbours 2 W at 2.15 Å, 3 La at 2.48–2.52 Å
Volume 59.1 Å³ per formula unit, formation energy -7.54 eV per formula unit
Same arrangement of atoms: NdWO2, LaMoO2, CaWO2, CaMoO2

Ag2ErTa5O15
Space group Pba2 (No. 32), 46 atoms in the conventional cell
Cell: a = 12.349 Å, b = 12.501 Å, c = 3.881 Å
Er ×2 at 0.0000 0.0000 0.4966; neighbours 12 O at 2.37–2.95 Å
Ta ×2 at 0.5000 0.0000 0.9659; neighbours 6 O at 1.84–2.04 Å
Ta ×4 at 0.2116 0.0786 0.0057; neighbours 6 O at 1.91–2.04 Å
Ta ×4 at 0.0765 0.7913 0.0045; neighbours 6 O at 1.91–2.05 Å
Ag ×4 at 0.6569 0.1754 0.4077; neighbours 3 O at 2.51–2.59 Å
O ×4 at 0.1877 0.0698 0.5139; neighbours 2 Ta at 1.93–2.00 Å, 1 Er at 2.48 Å
O ×4 at 0.0833 0.8179 0.5124; neighbours 2 Ta at 1.94–2.00 Å, 1 Er at 2.50 Å
O ×4 at 0.2198 0.7200 0.0207; neighbours 2 Ta at 1.96–1.98 Å, 1 Ag at 2.51 Å
O ×2 at 0.5000 0.0000 0.4920; neighbours 2 Ta at 1.84–2.04 Å
O ×4 at 0.0695 0.1533 0.0294; neighbours 2 Ta at 1.93–1.99 Å, 2 Er at 2.77–2.95 Å
O ×4 at 0.1069 0.9527 0.0120; neighbours 2 Ta at 2.04–2.05 Å, 2 Er at 2.37–2.47 Å
O ×4 at 0.3384 0.9914 0.0119; neighbours 2 Ta at 1.91–2.01 Å, 1 Ag at 2.59 Å
O ×4 at 0.0061 0.6556 0.0037; neighbours 2 Ta at 1.91–1.95 Å, 1 Ag at 2.56 Å
Volume 299.5 Å³ per formula unit, formation energy -64.22 eV per formula unit

SnCCl3
Space group P1 (No. 1), 5 atoms in the conventional cell
Cell: a = 3.713 Å, b = 5.749 Å, c = 6.751 Å, α = 112.06 °, β = 99.07 °, γ = 94.56 °
Sn ×1 at 0.2207 0.0660 0.7290; neighbours 1 C at 2.18 Å, 3 Cl at 2.55–3.31 Å
C ×1 at 0.3156 0.1634 0.0798; neighbours 2 Cl at 1.71 Å, 1 Sn at 2.18 Å
Cl ×1 at 0.4822 0.9381 0.1646; neighbours 1 C at 1.72 Å, 1 Sn at 3.31 Å
Cl ×1 at 0.2458 0.4298 0.2853; neighbours 1 C at 1.71 Å
Cl ×1 at 0.7977 0.4026 0.7723; neighbours 2 Sn at 2.55–2.67 Å
Volume 130.4 Å³ per formula unit, formation energy -0.10 eV per formula unit

TbMoO5
Space group P2_1/c (No. 14), 28 atoms in the conventional cell
Cell: a = 5.302 Å, b = 12.423 Å, c = 6.859 Å, β = 117.39 °
Tb ×4 at 0.3444 0.0611 0.7176; neighbours 8 O at 2.27–2.41 Å
Mo ×4 at 0.0895 0.3656 0.6505; neighbours 5 O at 1.72–2.61 Å
O ×4 at 0.5390 0.4428 0.9835; neighbours 1 O at 1.53 Å, 2 Tb at 2.27 Å, 1 Mo at 2.61 Å
O ×4 at 0.0181 0.9229 0.6563; neighbours 1 Mo at 1.81 Å, 2 Tb at 2.33–2.40 Å
O ×4 at 0.2891 0.4444 0.5403; neighbours 1 Mo at 1.84 Å, 2 Tb at 2.36–2.38 Å
O ×4 at 0.2412 0.2402 0.7453; neighbours 1 Mo at 1.74 Å, 1 Tb at 2.32 Å
O ×4 at 0.2247 0.6620 0.5804; neighbours 1 Mo at 1.72 Å, 1 Tb at 2.41 Å
Volume 100.3 Å³ per formula unit, formation energy -17.99 eV per formula unit

CdEr2Se4
Space group P3m1 (No. 156), 84 atoms in the conventional cell
Cell: a = 8.225 Å, c = 40.032 Å
Er ×1 at 0.0000 0.0000 0.0011; neighbours 4 Se at 2.68–2.69 Å
Er ×3 at 0.3384 0.1692 0.8959; neighbours 6 Se at 2.81–2.85 Å
Er ×3 at 0.6713 0.8356 0.7296; neighbours 6 Se at 2.80–2.85 Å
Er ×1 at 0.3333 0.6667 0.8352; neighbours 4 Se at 2.68–2.70 Å
Er ×3 at 0.9997 0.4999 0.5628; neighbours 6 Se at 2.82 Å
Er ×1 at 0.3333 0.6667 0.6464; neighbours 6 Se at 2.81–2.83 Å
Er ×3 at 0.3333 0.1667 0.3960; neighbours 6 Se at 2.82 Å
Er ×1 at 0.6667 0.3333 0.4794; neighbours 6 Se at 2.82 Å
Er ×3 at 0.6664 0.8332 0.2293; neighbours 6 Se at 2.82 Å
Er ×1 at 0.0000 0.0000 0.3126; neighbours 6 Se at 2.82 Å
Er ×3 at 0.0001 0.5000 0.0624; neighbours 6 Se at 2.81 Å
Er ×1 at 0.3333 0.6667 0.1459; neighbours 6 Se at 2.82 Å
Cd ×1 at 0.3333 0.6667 0.9572; neighbours 4 Se at 2.63–2.68 Å
Cd ×1 at 0.6667 0.3333 0.7894; neighbours 4 Se at 2.62–2.70 Å
Cd ×1 at 0.6667 0.3333 0.9761; neighbours 6 Se at 2.77–2.86 Å
Cd ×1 at 0.0000 0.0000 0.6245; neighbours 4 Se at 2.65 Å
Cd ×1 at 0.0000 0.0000 0.8100; neighbours 6 Se at 2.77–2.85 Å
Cd ×1 at 0.0000 0.0000 0.5005; neighbours 4 Se at 2.65 Å
Cd ×1 at 0.3333 0.6667 0.4585; neighbours 4 Se at 2.64 Å
Cd ×1 at 0.6667 0.3333 0.6677; neighbours 4 Se at 2.65 Å
Cd ×1 at 0.6667 0.3333 0.1670; neighbours 4 Se at 2.65 Å
Cd ×1 at 0.6667 0.3333 0.2917; neighbours 4 Se at 2.64 Å
Cd ×1 at 0.0000 0.0000 0.1253; neighbours 4 Se at 2.63–2.66 Å
Cd ×1 at 0.3333 0.6667 0.3339; neighbours 4 Se at 2.65 Å
Se ×3 at 0.5081 0.4919 0.9360; neighbours 2 Cd at 2.63–2.77 Å, 2 Er at 2.81 Å
Se ×1 at 0.6667 0.3333 0.8568; neighbours 1 Cd at 2.70 Å, 3 Er at 2.81 Å
Se ×3 at 0.6915 0.8458 0.8554; neighbours 3 Er at 2.68–2.82 Å, 1 Cd at 2.85 Å
Se ×3 at 0.8420 0.1580 0.7696; neighbours 2 Cd at 2.62–2.77 Å, 2 Er at 2.80 Å
Se ×1 at 0.0000 0.0000 0.9339; neighbours 4 Er at 2.69–2.85 Å
Se ×1 at 0.0000 0.0000 0.6906; neighbours 1 Cd at 2.65 Å, 3 Er at 2.81 Å
Se ×3 at 0.1759 0.8241 0.6032; neighbours 1 Cd at 2.65 Å, 3 Er at 2.82 Å
Se ×3 at 0.0191 0.5095 0.6890; neighbours 1 Cd at 2.65 Å, 3 Er at 2.81–2.84 Å
Se ×1 at 0.3333 0.6667 0.7677; neighbours 4 Er at 2.70–2.85 Å
Se ×1 at 0.3333 0.6667 0.5245; neighbours 1 Cd at 2.64 Å, 3 Er at 2.83 Å
Se ×3 at 0.3516 0.1758 0.5221; neighbours 1 Cd at 2.65 Å, 3 Er at 2.82 Å
Se ×3 at 0.5089 0.4911 0.4364; neighbours 1 Cd at 2.65 Å, 3 Er at 2.82 Å
Se ×1 at 0.6667 0.3333 0.6012; neighbours 1 Cd at 2.66 Å, 3 Er at 2.83 Å
Se ×1 at 0.6667 0.3333 0.3577; neighbours 1 Cd at 2.64 Å, 3 Er at 2.83 Å
Se ×3 at 0.6850 0.8425 0.3553; neighbours 1 Cd at 2.65 Å, 3 Er at 2.82 Å
Se ×3 at 0.8423 0.1577 0.2697; neighbours 1 Cd at 2.65 Å, 3 Er at 2.82 Å
Se ×1 at 0.0000 0.0000 0.4343; neighbours 1 Cd at 2.65 Å, 3 Er at 2.82 Å
Se ×1 at 0.0000 0.0000 0.1910; neighbours 1 Cd at 2.63 Å, 3 Er at 2.83 Å
Se ×3 at 0.0183 0.5091 0.1886; neighbours 1 Cd at 2.65 Å, 3 Er at 2.82 Å
Se ×3 at 0.1755 0.8245 0.1029; neighbours 1 Cd at 2.66 Å, 3 Er at 2.83 Å
Se ×1 at 0.3333 0.6667 0.2676; neighbours 1 Cd at 2.65 Å, 3 Er at 2.82 Å
Se ×1 at 0.3333 0.6667 0.0240; neighbours 1 Cd at 2.68 Å, 3 Er at 2.83 Å
Se ×3 at 0.3573 0.1787 0.0217; neighbours 3 Er at 2.68–2.81 Å, 1 Cd at 2.86 Å
Se ×1 at 0.6667 0.3333 0.1008; neighbours 1 Cd at 2.65 Å, 3 Er at 2.83 Å
Volume 195.5 Å³ per formula unit, formation energy -12.17 eV per formula unit
Same arrangement of atoms: ZnFe2O4

Zn3Cu10Te6O36
Space group P1 (No. 1), 55 atoms in the conventional cell
Cell: a = 8.214 Å, b = 8.351 Å, c = 10.139 Å, α = 86.85 °, β = 83.94 °, γ = 62.24 °
Zn ×1 at 0.4061 0.1802 0.7078; neighbours 4 O at 1.89–2.02 Å
Zn ×1 at 0.4937 0.5634 0.2135; neighbours 5 O at 1.92–2.15 Å
Zn ×1 at 0.1988 0.8538 0.7155; neighbours 4 O at 1.93–2.02 Å
Cu ×1 at 0.4744 0.2068 0.0154; neighbours 6 O at 1.83–2.29 Å
Cu ×1 at 0.8003 0.8936 0.5216; neighbours 6 O at 1.85–2.10 Å
Cu ×1 at 0.6500 0.6550 0.7136; neighbours 5 O at 1.90–2.08 Å
Cu ×1 at 0.2895 0.0242 0.2090; neighbours 6 O at 1.82–2.29 Å
Cu ×1 at 0.3209 0.3528 0.2867; neighbours 6 O at 1.95–2.06 Å
Cu ×1 at 0.9693 0.0062 0.0078; neighbours 6 O at 1.82–2.28 Å
Cu ×1 at 0.6325 0.3759 0.5033; neighbours 6 O at 1.94–2.06 Å
Cu ×1 at 0.9503 0.7184 0.7899; neighbours 6 O at 1.91–2.08 Å
Cu ×1 at 0.1113 0.2037 0.4753; neighbours 6 O at 1.96–2.05 Å
Cu ×1 at 0.8289 0.4928 0.9760; neighbours 6 O at 1.84–2.41 Å
Te ×1 at 0.1397 0.5428 0.0394; neighbours 6 O at 1.90–2.01 Å
Te ×1 at 0.7945 0.1994 0.7588; neighbours 6 O at 1.88–2.02 Å
Te ×1 at 0.8145 0.1828 0.2552; neighbours 6 O at 1.91–1.97 Å
Te ×1 at 0.1357 0.5421 0.5328; neighbours 6 O at 1.90–1.99 Å
Te ×1 at 0.4837 0.8530 0.4574; neighbours 6 O at 1.83–2.12 Å
Te ×1 at 0.4684 0.8578 0.9543; neighbours 6 O at 1.87–1.98 Å
O ×1 at 0.9027 0.5750 0.1115; neighbours 1 Cu at 1.84 Å, 1 Te at 1.90 Å
O ×1 at 0.5648 0.2885 0.1956; neighbours 2 Cu at 1.95–2.29 Å, 1 Te at 1.97 Å, 1 Zn at 2.10 Å
O ×1 at 0.3762 0.4526 0.4384; neighbours 1 Te at 1.92 Å, 2 Cu at 1.98–2.06 Å
O ×1 at 0.8730 0.2752 0.5857; neighbours 1 Te at 1.98 Å, 2 Cu at 1.99–2.01 Å
O ×1 at 0.7576 0.4201 0.8274; neighbours 1 Te at 1.88 Å, 2 Cu at 1.90–2.08 Å
O ×1 at 0.7269 0.1317 0.4290; neighbours 1 Te at 1.93 Å, 2 Cu at 1.97–2.00 Å
O ×1 at 0.1920 0.6204 0.6877; neighbours 1 Te at 1.91 Å, 1 Cu at 1.96 Å, 1 Zn at 2.01 Å
O ×1 at 0.8920 0.9559 0.1728; neighbours 1 Cu at 1.82 Å, 1 Te at 1.91 Å
O ×1 at 0.7264 0.4179 0.3286; neighbours 1 Te at 1.91 Å, 1 Cu at 1.94 Å, 1 Zn at 2.15 Å
O ×1 at 0.5572 0.9629 0.5898; neighbours 1 Cu at 1.86 Å, 1 Te at 1.96 Å, 1 Zn at 2.02 Å
O ×1 at 0.3776 0.4351 0.9428; neighbours 1 Cu at 1.83 Å, 1 Te at 1.91 Å
O ×1 at 0.0471 0.4724 0.8886; neighbours 2 Cu at 1.85–2.07 Å, 1 Te at 2.01 Å
O ×1 at 0.0572 0.1114 0.3150; neighbours 2 Cu at 1.92–2.01 Å, 1 Te at 1.95 Å
O ×1 at 0.2532 0.2952 0.1202; neighbours 3 Cu at 1.85–2.29 Å, 1 Te at 2.00 Å
O ×1 at 0.5815 0.6270 0.0448; neighbours 1 Cu at 1.88 Å, 1 Zn at 1.93 Å, 1 Te at 1.93 Å
O ×1 at 0.4115 0.7515 0.8185; neighbours 1 Te at 1.89 Å, 1 Zn at 1.94 Å, 1 Cu at 1.95 Å
O ×1 at 0.2466 0.9624 0.5524; neighbours 1 Te at 1.90 Å, 1 Zn at 1.93 Å, 1 Cu at 1.96 Å
O ×1 at 0.7027 0.7723 0.8527; neighbours 3 Cu at 1.91–2.41 Å, 1 Te at 1.91 Å
O ×1 at 0.5532 0.6338 0.5574; neighbours 2 Cu at 1.90–2.03 Å, 1 Te at 1.91 Å
O ×1 at 0.0435 0.7740 0.4494; neighbours 1 Cu at 1.85 Å, 1 Te at 1.90 Å
O ×1 at 0.1884 0.3121 0.6119; neighbours 1 Te at 1.91 Å, 1 Zn at 1.94 Å, 1 Cu at 2.00 Å
O ×1 at 0.3554 0.1042 0.3565; neighbours 3 Cu at 1.90–2.06 Å, 1 Te at 2.12 Å
O ×1 at 0.0292 0.0695 0.8308; neighbours 1 Te at 1.92 Å, 1 Cu at 1.92 Å, 1 Zn at 2.02 Å
O ×1 at 0.2228 0.5946 0.1928; neighbours 1 Te at 1.91 Å, 1 Cu at 2.02 Å, 1 Zn at 2.15 Å
O ×1 at 0.2491 0.9183 0.0727; neighbours 2 Cu at 1.82–2.22 Å, 1 Te at 1.92 Å
O ×1 at 0.8984 0.2306 0.0796; neighbours 2 Cu at 1.85–2.22 Å, 1 Te at 1.93 Å
O ×1 at 0.5164 0.9758 0.0995; neighbours 2 Cu at 1.94 Å, 1 Te at 1.98 Å
O ×1 at 0.4161 0.7770 0.3170; neighbours 1 Te at 1.83 Å, 1 Zn at 1.92 Å, 1 Cu at 2.13 Å
O ×1 at 0.8773 0.9545 0.6791; neighbours 2 Cu at 1.95–2.08 Å, 1 Te at 2.02 Å
O ×1 at 0.8828 0.6491 0.6268; neighbours 1 Te at 1.99 Å, 3 Cu at 1.99–2.10 Å
O ×1 at 0.7246 0.8109 0.3841; neighbours 1 Cu at 1.87 Å, 1 Te at 1.91 Å
O ×1 at 0.6980 0.1183 0.9121; neighbours 2 Cu at 1.85–2.28 Å, 1 Te at 1.90 Å
O ×1 at 0.5670 0.2995 0.6777; neighbours 1 Te at 1.91 Å, 1 Cu at 1.95 Å, 1 Zn at 1.99 Å
O ×1 at 0.0754 0.4362 0.3903; neighbours 1 Te at 1.95 Å, 2 Cu at 1.98 Å
O ×1 at 0.0528 0.7688 0.9436; neighbours 2 Cu at 1.90–2.00 Å, 1 Te at 1.93 Å
O ×1 at 0.3681 0.0870 0.8753; neighbours 1 Te at 1.87 Å, 1 Zn at 1.89 Å, 1 Cu at 2.24 Å
Volume 612.0 Å³ per formula unit, formation energy -44.56 eV per formula unit

Li4M3WO8, M = Mn, Fe, Co and Ni, space group R-3m (No. 166)

compound   a (Å)  c (Å)   volume per formula unit (Å³)  M–O distance (Å)  formation energy from the elements (eV per formula unit)
Li4Mn3WO8  6.157  14.412  157.7                         2.08              -34.59
Li4Fe3WO8  5.982  14.437  149.1                         2.01              -31.62
Li4Co3WO8  5.960  14.341  147.1                         2.01              -30.40
Li4Ni3WO8  5.899  14.305  143.7                         2.00              -30.27

Polymorphs of MgW4O12 (±7 meV/atom)

1) Pmm2, 211.3 Å³ per formula unit, relative energy 22 meV/atom; a = 3.803 Å, b = 7.408 Å, c = 7.502 Å
   Mg: 8 O at 2.30–2.58 Å
   W: 6 O at 1.87–2.00 Å
   O: 2 W at 1.87–2.00 Å, 0 to 2 Mg at 2.30–2.58 Å

2) P-42m, 210.3 Å³ per formula unit, relative energy 30 meV/atom; a = 5.256 Å, c = 7.612 Å
   Mg: 4 O at 2.21 Å
   W: 6 O at 1.88–1.93 Å
   O: 2 W at 1.88–1.93 Å, 0 to 1 Mg at 2.21 Å

3) C2, 205.5 Å³ per formula unit, relative energy 1 meV/atom; a = 10.487 Å, b = 7.470 Å, c = 7.387 Å, β = 134.7 °
   Mg: 6 O at 2.11–2.36 Å
   W: 6 O at 1.84–1.96 Å
   O: 2 W at 1.84–1.96 Å, 0 to 1 Mg at 2.11–2.36 Å

4) Pm, 202.9 Å³ per formula unit, relative energy 0 meV/atom; a = 5.135 Å, b = 7.403 Å, c = 5.336 Å, β = 90.1 °
   Mg: 6 O at 2.07–2.33 Å
   W: 6 O at 1.88–1.98 Å
   O: 2 W at 1.88–1.98 Å, 0 to 1 Mg at 2.07–2.33 Å

Polymorphs of MgW2O6

1) P4/mmm, 113.0 Å³ per formula unit, relative energy 139 meV/atom; a = 3.848 Å, c = 7.634 Å
   Mg (0.000, 0.000, 0.500): no near neighbours
   W (0.500, 0.500, 0.755): 6 O at 1.87–1.94 Å
   O (0.500, 0.500, 0.000): 2 W at 1.87 Å
   O (0.500, 0.500, 0.500): 2 W at 1.94 Å
   O (0.500, 0.000, 0.732): 2 W at 1.93 Å

2) Pmn2_1, 102.0 Å³ per formula unit, relative energy 0 meV/atom; a = 7.423 Å, b = 5.362 Å, c = 5.124 Å
   Mg (0.000, 0.309, 0.521): 6 O at 2.04–2.35 Å
   W (0.751, 0.755, 0.501): 6 O at 1.92–1.98 Å
   O (0.187, 0.060, 0.683): 2 W at 1.94–1.96 Å, 1 Mg at 2.10 Å
   O (0.801, 0.534, 0.790): 2 W at 1.93 Å, 1 Mg at 2.35 Å
   O (0.000, 0.226, 0.132): 2 W at 1.98 Å, 1 Mg at 2.04 Å
   O (0.000, 0.717, 0.410): 2 W at 1.92 Å, 1 Mg at 2.26 Å

Mg6MW, M = V, Cr, Mn and Fe, space group Amm2 (No. 38) (±0.05 eV per atom)

- Mg6VW: a 4.897 Å, b 5.811 Å, c 10.797 Å, shortest distance from M 2.91 Å, energy of formation 3.30 eV per formula unit
- Mg6CrW: a 4.883 Å, b 5.867 Å, c 10.749 Å, shortest distance from M 2.93 Å, energy of formation 3.34 eV per formula unit
- Mg6MnW: a 4.878 Å, b 5.953 Å, c 10.721 Å, shortest distance from M 2.95 Å, energy of formation 2.75 eV per formula unit
- Mg6FeW: a 4.817 Å, b 5.821 Å, c 10.651 Å, shortest distance from M 2.87 Å, energy of formation 3.21 eV per formula unit

Mg2JWO6, J = Ti, Cr, Mn and Co, space group R3 (No. 146) (±0.03 eV per atom)

compound,a (Å),c (Å),J–O distance (Å),formation energy from the elements (eV per formula unit)
Mg2TiWO6,5.113,13.787,1.93,-27.37
Mg2CrWO6,5.083,13.687,1.97,-25.34
Mg2MnWO6,5.168,13.964,2.05,-25.94
Mg2CoWO6,5.122,13.818,2.00,-24.12